Crystal structures (calculated, ±3 kJ/mol per atom)

### TlScO3
Space group Pnma (No. 62), 20 atoms in the conventional cell
Cell: a = 5.566 Å, b = 8.016 Å, c = 5.454 Å
Sc ×4 at 0.0000 0.5000 0.0000; neighbours 6 O at 2.08–2.15 Å
Tl ×4 at 0.4512 0.7500 0.0142; neighbours 8 O at 2.17–2.85 Å
O ×4 at 0.9243 0.2500 0.1195; neighbours 2 Sc at 2.15 Å, 2 Tl at 2.21–2.26 Å
O ×8 at 0.6850 0.5664 0.1815; neighbours 2 Sc at 2.08 Å, 3 Tl at 2.17–2.85 Å
Volume 60.8 Å³ per formula unit, formation energy -1145 kJ/mol

### Li32Cr13Ti3O48
Space group P1 (No. 1), 96 atoms in the conventional cell
Cell: a = 4.956 Å, b = 8.577 Å, c = 19.151 Å, α = 81.79 °, β = 85.15 °, γ = 89.79 °
Li: neighbours 6 O at 1.98–2.24 Å
Ti: neighbours 6 O at 1.89–2.02 Å
Cr: neighbours 6 O at 1.81–2.00 Å
O: neighbours 1 to 2 Cr at 1.81–2.00 Å, 4 Li at 1.98–2.24 Å, 0 to 1 Ti at 1.89–2.02 Å
Volume 802.8 Å³ per formula unit, formation energy -21828 kJ/mol

* * *

Mg6GaBO8
Space group Amm2 (No. 38), 32 atoms in the conventional cell
Cell: a = 8.549 Å, b = 6.053 Å, c = 5.813 Å
Mg ×2 at 0.5000 0.0000 0.9952
Mg ×2 at 0.5000 0.0000 0.4874
Mg ×8 at 0.7499 0.7598 0.7429
Ga ×2 at 0.0000 0.0000 0.3693
B ×2 at 0.0000 0.0000 0.9994
O ×4 at 0.7316 0.0000 0.9982
O ×4 at 0.7665 0.0000 0.4876
O ×4 at 0.0000 0.3118 0.3614
O ×4 at 0.5000 0.7537 0.7415
Volume 150.4 Å³ per formula unit, formation energy -4061 kJ/mol

SmDy2S4
Space group I-42d (No. 122), 28 atoms in the conventional cell
Cell: a = 8.356 Å, c = 8.285 Å
Sm ×4 at 0.5000 0.5000 0.0000
Dy ×8 at 0.2500 0.3733 0.3750
S ×16 at 0.1747 0.0734 0.1925
Volume 144.6 Å³ per formula unit, formation energy -1627 kJ/mol
Same arrangement of atoms: Rb2BaBr4, PbLa2S4, SrLa2S4, YbDy2S4

TiC4NO10
Space group P3_2 (No. 145), 48 atoms in the conventional cell
Cell: a = 8.392 Å, c = 10.949 Å
Ti ×3 at 0.4978 0.9989 0.4891
C ×3 at 0.3351 0.6000 0.0137
C ×3 at 0.6721 0.4044 0.0104
C ×3 at 0.1875 0.4147 0.9706
C ×3 at 0.8194 0.5917 0.9696
N ×3 at 0.9541 0.8076 0.4688
O ×3 at 0.1991 0.0374 0.0449
O ×3 at 0.0219 0.0134 0.0979
O ×3 at 0.3284 0.6161 0.7608
O ×3 at 0.6693 0.3888 0.7563
O ×3 at 0.5168 0.3446 0.9618
O ×3 at 0.4905 0.6596 0.9649
O ×3 at 0.3315 0.1078 0.5569
O ×3 at 0.6610 0.8935 0.5586
O ×3 at 0.0327 0.3547 0.0211
O ×3 at 0.9723 0.6503 0.0221
Volume 222.7 Å³ per formula unit, formation energy -1621 kJ/mol

Mn5Si3O12
Space group I4_1/a (No. 88), 160 atoms in the conventional cell, origin choice 2
Cell: a = 11.730 Å, c = 11.825 Å
Mn ×8 at 0.5000 0.0000 0.5000
Mn ×8 at 0.7500 0.7500 0.2500
Mn ×16 at 0.6259 0.4983 0.2485
Mn ×8 at 0.5000 0.7500 0.3723
Si ×4 at 0.5000 0.2500 0.3750
Si ×16 at 0.3756 0.4959 0.2410
Si ×4 at 0.0000 0.2500 0.6250
O ×16 at 0.5528 0.6564 0.5352
O ×16 at 0.7905 0.3987 0.2044
O ×16 at 0.2180 0.9166 0.3120
O ×16 at 0.8078 0.2143 0.8972
O ×16 at 0.3010 0.2846 0.0808
O ×16 at 0.4531 0.1524 0.9615
Volume 203.4 Å³ per formula unit, formation energy -4971 kJ/mol

Pr5N3S2Cl2
Space group C2/m (No. 12), 48 atoms in the conventional cell
Cell: a = 15.587 Å, b = 3.975 Å, c = 16.753 Å, β = 102.19 °
Pr ×4 at 0.7644 0.0000 0.7034
Pr ×4 at 0.5175 0.0000 0.6644
Pr ×4 at 0.5763 0.0000 0.0952
Pr ×4 at 0.8593 0.0000 0.0770
Pr ×4 at 0.8840 0.0000 0.4721
S ×4 at 0.9556 0.0000 0.7880
S ×4 at 0.7848 0.0000 0.9043
N ×4 at 0.9959 0.0000 0.5895
N ×4 at 0.6514 0.0000 0.6094
N ×4 at 0.5738 0.0000 0.9543
Cl ×4 at 0.8402 0.0000 0.2427
Cl ×4 at 0.6794 0.0000 0.4015
Volume 253.7 Å³ per formula unit, formation energy -2390 kJ/mol

Li2FeC2O6
Space group P2_1/c (No. 14), 44 atoms in the conventional cell
Cell: a = 6.332 Å, b = 9.584 Å, c = 8.954 Å, β = 111.67 °
Li ×4 at 0.3738 0.3869 0.3596
Li ×4 at 0.1332 0.6888 0.0991
Fe ×4 at 0.4947 0.8708 0.4371
C ×4 at 0.0601 0.9891 0.3527
C ×4 at 0.5509 0.6142 0.2891
O ×4 at 0.1361 0.5132 0.2464
O ×4 at 0.1510 0.8659 0.3742
O ×4 at 0.1700 0.4079 0.9434
O ×4 at 0.5787 0.6644 0.4272
O ×4 at 0.4221 0.9838 0.2259
O ×4 at 0.5111 0.1971 0.3334
Volume 126.2 Å³ per formula unit, formation energy -1874 kJ/mol

CaBiTiO5
Space group Pc (No. 7), 32 atoms in the conventional cell
Cell: a = 5.772 Å, b = 10.770 Å, c = 8.409 Å, β = 107.29 °
Ca ×2 at 0.5349 0.8443 0.1816
Ca ×2 at 0.4646 0.6455 0.8198
Ti ×2 at 0.1331 0.1328 0.9559
Ti ×2 at 0.8967 0.3741 0.0543
Bi ×2 at 0.0122 0.6554 0.1462
Bi ×2 at 0.9649 0.8553 0.8370
O ×2 at 0.8344 0.6788 0.3316
O ×2 at 0.2499 0.7803 0.3022
O ×2 at 0.1649 0.5159 0.6934
O ×2 at 0.7694 0.2097 0.5063
O ×2 at 0.7473 0.4665 0.5077
O ×2 at 0.7184 0.2995 0.1638
O ×2 at 0.2119 0.2849 0.4858
O ×2 at 0.1548 0.2427 0.1323
O ×2 at 0.3016 0.0080 0.5071
O ×2 at 0.8411 0.9369 0.3749
Volume 124.8 Å³ per formula unit, formation energy -1879 kJ/mol

Cu4La3P4O2
Space group I4/mmm (No. 139), 26 atoms in the conventional cell
Cell: a = 4.042 Å, c = 26.617 Å
La ×4 at 0.5000 0.5000 0.7960
La ×2 at 0.0000 0.0000 0.0000
Cu ×8 at 0.5000 0.0000 0.9060
P ×4 at 0.5000 0.5000 0.9579
P ×4 at 0.5000 0.5000 0.6388
O ×4 at 0.0000 0.5000 0.7500
Volume 217.4 Å³ per formula unit, formation energy -1945 kJ/mol
Same arrangement of atoms: Cu4Ce3P4O2, Cu4Nd3P4O2